# Relaxed crystal structures (computed, from a machine-learned potential, ±0.7 kcal/mol per atom)

### Li3MnVP3O12
Space group P1 (No. 1), 80 atoms in the conventional cell
Cell: a = 9.629 Å, b = 9.687 Å, c = 9.728 Å, α = 85.29 °, β = 87.01 °, γ = 87.27 °
Li: neighbours 3 to 6 O at 1.83–2.45 Å
Mn: neighbours 6 O at 1.85–2.25 Å
V: neighbours 6 O at 1.83–2.19 Å, 0 to 1 V at 2.87 Å
P: neighbours 4 O at 1.49–1.59 Å
O: neighbours 1 P at 1.49–1.59 Å, 0 to 2 Mn at 1.85–2.25 Å, 0 to 3 Li at 1.83–2.45 Å, 0 to 2 V at 1.83–2.19 Å
Volume 225.5 Å³ per formula unit, formation energy -1166 kcal/mol

### Li3MnVP3O12
Space group P1 (No. 1), 40 atoms in the conventional cell
Cell: a = 8.245 Å, b = 8.289 Å, c = 8.750 Å, α = 63.76 °, β = 62.34 °, γ = 60.72 °
Li ×1; neighbours 4 O at 1.92–2.07 Å
Li ×1; neighbours 4 O at 1.90–2.14 Å
Li ×1; neighbours 4 O at 1.91–2.21 Å
Li ×1; neighbours 4 O at 1.87–2.13 Å
Li ×1; neighbours 4 O at 1.91–2.19 Å
Li ×1; neighbours 4 O at 1.95–2.16 Å
Mn ×1; neighbours 6 O at 1.92–2.16 Å
Mn ×1; neighbours 6 O at 1.86–2.22 Å
V ×1; neighbours 6 O at 1.91–2.08 Å
V ×1; neighbours 6 O at 1.97–2.05 Å
P ×1; neighbours 4 O at 1.51–1.57 Å
P ×1; neighbours 4 O at 1.50–1.57 Å
P ×1; neighbours 4 O at 1.48–1.57 Å
P ×1; neighbours 4 O at 1.49–1.58 Å
P ×1; neighbours 4 O at 1.50–1.55 Å
P ×1; neighbours 4 O at 1.50–1.59 Å
O ×1; neighbours 1 P at 1.57 Å, 2 Li at 1.97–2.19 Å, 1 V at 2.00 Å
O ×1; neighbours 1 P at 1.52 Å, 1 Li at 1.90 Å, 1 Mn at 2.14 Å
O ×1; neighbours 1 P at 1.54 Å, 1 Li at 1.94 Å, 1 Mn at 1.96 Å
O ×1; neighbours 1 P at 1.57 Å, 2 Li at 1.99–2.16 Å, 1 V at 2.05 Å
O ×1; neighbours 1 P at 1.57 Å, 2 Li at 1.99–2.13 Å, 1 V at 1.99 Å
O ×1; neighbours 1 P at 1.51 Å, 1 Mn at 1.86 Å
O ×1; neighbours 1 P at 1.53 Å, 1 Li at 1.92 Å, 1 V at 2.03 Å
O ×1; neighbours 1 P at 1.50 Å, 1 Mn at 1.92 Å
O ×1; neighbours 1 P at 1.55 Å, 1 Mn at 1.92 Å, 1 Li at 1.95 Å
O ×1; neighbours 1 P at 1.54 Å, 1 Li at 1.92 Å, 1 V at 2.03 Å
O ×1; neighbours 1 P at 1.48 Å, 1 Mn at 2.04 Å
O ×1; neighbours 1 P at 1.53 Å, 1 Li at 1.91 Å, 1 V at 2.08 Å
O ×1; neighbours 1 P at 1.52 Å, 1 Li at 1.87 Å, 1 Mn at 2.22 Å
O ×1; neighbours 1 P at 1.49 Å, 1 V at 2.00 Å
O ×1; neighbours 1 P at 1.54 Å, 1 Li at 1.95 Å, 1 Mn at 1.99 Å
O ×1; neighbours 1 P at 1.54 Å, 1 Li at 1.94 Å, 1 V at 1.98 Å
O ×1; neighbours 1 P at 1.50 Å, 1 V at 1.91 Å
O ×1; neighbours 1 P at 1.54 Å, 1 Li at 1.91 Å, 1 Mn at 1.96 Å
O ×1; neighbours 1 P at 1.50 Å, 1 V at 1.94 Å
O ×1; neighbours 1 P at 1.58 Å, 2 Li at 1.96–2.21 Å, 1 Mn at 1.97 Å
O ×1; neighbours 1 P at 1.55 Å, 2 Li at 1.92–2.07 Å, 1 Mn at 2.16 Å
O ×1; neighbours 1 P at 1.54 Å, 1 V at 1.97 Å, 1 Li at 1.98 Å
O ×1; neighbours 1 P at 1.54 Å, 1 Li at 1.91 Å, 1 V at 2.02 Å
O ×1; neighbours 1 P at 1.59 Å, 1 Mn at 1.92 Å, 2 Li at 2.03–2.14 Å
Volume 221.9 Å³ per formula unit, formation energy -1179 kcal/mol

### Li6MnV3P6O24
Space group P1 (No. 1), 80 atoms in the conventional cell
Cell: a = 8.345 Å, b = 8.650 Å, c = 14.491 Å, α = 91.38 °, β = 105.28 °, γ = 118.64 °
Li: neighbours 4 to 6 O at 1.91–2.46 Å
Mn: neighbours 6 O at 1.89–2.21 Å
V: neighbours 6 O at 1.91–2.10 Å
P: neighbours 4 O at 1.50–1.56 Å
O: neighbours 1 P at 1.50–1.56 Å, 0 to 1 V at 1.91–2.10 Å, 0 to 2 Li at 1.91–2.46 Å, 0 to 1 Mn at 1.89–2.21 Å
Volume 435.8 Å³ per formula unit, formation energy -2386 kcal/mol